Crystal structures (computed, ±0.03 eV/atom)

### Na7Ga2Si3Ge2P3O24
Space group P1 (No. 1), 123 atoms in the conventional cell
Cell: a = 8.631 Å, b = 8.642 Å, c = 21.187 Å, α = 89.90 °, β = 89.81 °, γ = 60.09 °
Na: neighbours 6 to 8 O at 2.28–3.03 Å
Ga: neighbours 6 O at 1.85–2.19 Å
Si: neighbours 4 O at 1.59–1.66 Å
Ge: neighbours 6 O at 1.80–2.07 Å
P: neighbours 4 O at 1.52–1.56 Å
O: neighbours 0 to 1 P at 1.52–1.56 Å, 0 to 1 Ge at 1.80–2.07 Å, 1 to 3 Na at 2.28–3.03 Å, 0 to 1 Si at 1.59–1.66 Å, 0 to 1 Ga at 1.85–2.19 Å
Volume 456.6 Å³ per formula unit, formation energy -2.513 eV/atom

### Na5Ga3Si3GeS3O24
Space group P1 (No. 1), 117 atoms in the conventional cell
Cell: a = 8.503 Å, b = 8.622 Å, c = 21.520 Å, α = 87.39 °, β = 87.12 °, γ = 60.96 °
Na: neighbours 6 to 8 O at 2.18–3.05 Å
Ga: neighbours 4 to 6 O at 1.80–2.24 Å
Si: neighbours 4 O at 1.57–1.69 Å
Ge: neighbours 4 to 6 O at 1.71–2.12 Å
S: neighbours 4 O at 1.42–1.52 Å
O: neighbours 0 to 1 S at 1.42–1.52 Å, 0 to 1 Ga at 1.80–2.24 Å, 0 to 3 Na at 2.18–3.05 Å, 0 to 1 Si at 1.57–1.69 Å, 0 to 1 Ge at 1.71–2.12 Å
Volume 459.0 Å³ per formula unit, formation energy -2.207 eV/atom